## Relaxed crystal structures (computed, ±1.2 kcal/mol per atom)

### Er2RuZn
Space group Fm-3m (No. 225), 16 atoms in the conventional cell
Cell: a = 6.831 Å
Er ×8 at 0.7500 0.2500 0.2500
Zn ×4 at 0.5000 0.5000 0.5000
Ru ×4 at 0.0000 0.0000 0.0000
Volume 79.7 Å³ per formula unit, formation energy -36 kcal/mol

### Er5S7
Space group C2/m (No. 12), 24 atoms in the conventional cell
Cell: a = 12.646 Å, b = 3.763 Å, c = 11.441 Å, β = 104.82 °
Er ×2 at 0.0000 0.0000 0.0000
Er ×4 at 0.8870 0.0000 0.5789
Er ×4 at 0.6983 0.0000 0.8109
S ×2 at 0.5000 0.0000 0.5000
S ×4 at 0.8412 0.5000 0.9490
S ×4 at 0.5414 0.5000 0.7849
S ×4 at 0.7404 0.0000 0.3530
Volume 263.1 Å³ per formula unit, formation energy -661 kcal/mol

### ErS2
Space group P2_1/c (No. 14), 12 atoms in the conventional cell
Cell: a = 7.751 Å, b = 3.855 Å, c = 7.751 Å, β = 90.05 °
Er ×4 at 0.2748 0.7109 0.6299
S ×4 at 0.6314 0.7380 0.6255
S ×4 at 0.0036 0.1636 0.6114
Volume 57.9 Å³ per formula unit, formation energy -139 kcal/mol

### Er3Sc2S7
Space group C2/m (No. 12), 24 atoms in the conventional cell
Cell: a = 12.278 Å, b = 3.696 Å, c = 11.249 Å, β = 105.24 °
Er ×4 at 0.6964 0.0000 0.2984
Er ×2 at 0.0000 0.0000 0.5000
Sc ×4 at 0.8888 0.0000 0.0716
S ×4 at 0.6618 0.0000 0.5533
S ×4 at 0.7368 0.0000 0.8607
S ×4 at 0.9661 0.0000 0.7222
S ×2 at 0.5000 0.0000 0.0000
Volume 246.3 Å³ per formula unit, formation energy -644 kcal/mol

### Er3ScS6
Space group P2_1/m (No. 11), 20 atoms in the conventional cell
Cell: a = 10.674 Å, b = 3.824 Å, c = 11.025 Å, β = 108.17 °
Er ×2 at 0.3149 0.2500 0.9910
Er ×2 at 0.9531 0.2500 0.8033
Er ×2 at 0.5620 0.2500 0.6661
Sc ×2 at 0.8455 0.2500 0.4182
S ×2 at 0.6128 0.2500 0.4397
S ×2 at 0.2551 0.2500 0.2240
S ×2 at 0.5207 0.2500 0.8868
S ×2 at 0.1898 0.2500 0.7384
S ×2 at 0.8892 0.2500 0.0402
S ×2 at 0.0808 0.2500 0.4076
Volume 213.8 Å³ per formula unit, formation energy -543 kcal/mol

### SmEr3S6
Space group P2_1/m (No. 11), 20 atoms in the conventional cell
Cell: a = 10.887 Å, b = 3.928 Å, c = 11.189 Å, β = 108.47 °
Sm ×2 at 0.0479 0.7500 0.6929
Er ×2 at 0.1615 0.7500 0.0851
Er ×2 at 0.6822 0.7500 0.5039
Er ×2 at 0.4375 0.7500 0.8316
S ×2 at 0.8062 0.7500 0.7519
S ×2 at 0.9175 0.7500 0.0953
S ×2 at 0.1162 0.7500 0.4631
S ×2 at 0.4781 0.7500 0.6118
S ×2 at 0.6035 0.2500 0.9396
S ×2 at 0.2614 0.2500 0.7255
Volume 226.9 Å³ per formula unit, formation energy -556 kcal/mol

## Relaxed crystal structures (±0.04 eV per atom)

### TlEr3S6
Space group Cmm2 (No. 35), 20 atoms in the conventional cell
Cell: a = 7.358 Å, b = 7.708 Å, c = 8.129 Å
Er ×2 at 0.0000 0.5000 0.5478
Er ×4 at 0.2500 0.2500 0.9601
Tl ×2 at 0.0000 0.0000 0.4489
S ×4 at 0.0000 0.6376 0.2283
S ×4 at 0.7500 0.2500 0.6284
S ×2 at 0.0000 0.0000 0.9956
S ×2 at 0.0000 0.5000 0.8740
Volume 230.5 Å³ per formula unit, formation energy -17.76 eV per formula unit

---

### TlErS2
Space group R-3m (No. 166), 12 atoms in the conventional cell
Cell: a = 3.966 Å, c = 22.241 Å
Er ×3 at 0.0000 0.0000 0.0000
Tl ×3 at 0.6667 0.3333 0.8333
S ×6 at 0.3333 0.6667 0.9341
Volume 101.0 Å³ per formula unit, formation energy -6.71 eV per formula unit

---

### Er4US7
Space group Cm (No. 8), 24 atoms in the conventional cell
Cell: a = 12.760 Å, b = 3.767 Å, c = 11.517 Å, β = 104.78 °
Er ×2 at 0.3003 0.0000 0.1864
Er ×2 at 0.1982 0.5000 0.8123
Er ×2 at 0.3861 0.5000 0.5805
Er ×2 at 0.4993 0.5000 0.9977
U ×2 at 0.1143 0.0000 0.4213
S ×2 at 0.4561 0.5000 0.2105
S ×2 at 0.0422 0.0000 0.7849
S ×2 at 0.1570 0.5000 0.0501
S ×2 at 0.3408 0.0000 0.9494
S ×2 at 0.2614 0.0000 0.6526
S ×2 at 0.2476 0.5000 0.3499
S ×2 at 0.4971 0.0000 0.5043
Volume 267.6 Å³ per formula unit, formation energy -27.05 eV per formula unit